Relaxed crystal structures (calculated, ±0.05 eV/atom)

MgCo6O10F2
Space group Pm (No. 6), 19 atoms in the conventional cell
Cell: a = 4.829 Å, b = 2.829 Å, c = 13.198 Å, β = 93.67 °
Mg ×1 at 0.6068 0.5000 0.6821; neighbours 2 F at 1.90 Å, 4 O at 1.96–2.08 Å
Co ×1 at 0.9027 0.5000 0.0168; neighbours 6 O at 1.85–1.93 Å
Co ×1 at 0.0490 0.5000 0.3328; neighbours 5 O at 1.85–1.97 Å, 1 F at 2.40 Å
Co ×1 at 0.1122 0.5000 0.6321; neighbours 4 O at 1.87–2.05 Å, 2 F at 2.29 Å
Co ×1 at 0.4280 0.0000 0.1602; neighbours 4 O at 1.84–1.90 Å, 2 F at 1.91 Å
Co ×1 at 0.5888 0.0000 0.4809; neighbours 6 O at 1.85–1.94 Å
Co ×1 at 0.3722 0.0000 0.8732; neighbours 5 O at 1.85–1.93 Å
O ×1 at 0.1631 0.0000 0.2547; neighbours 3 Co at 1.84 Å
O ×1 at 0.0514 0.0000 0.9429; neighbours 3 Co at 1.85–1.89 Å
O ×1 at 0.3711 0.0000 0.5996; neighbours 3 Co at 1.94 Å, 2 Mg at 2.08 Å
O ×1 at 0.3059 0.5000 0.7751; neighbours 3 Co at 1.93–2.05 Å, 1 Mg at 1.96 Å
O ×1 at 0.2594 0.5000 0.0921; neighbours 3 Co at 1.84–1.93 Å
O ×1 at 0.3887 0.5000 0.4236; neighbours 3 Co at 1.85–1.97 Å
O ×1 at 0.7848 0.5000 0.5482; neighbours 3 Co at 1.87–1.89 Å, 1 Mg at 2.01 Å
O ×1 at 0.5861 0.5000 0.9277; neighbours 3 Co at 1.87 Å
O ×1 at 0.7521 0.0000 0.0852; neighbours 3 Co at 1.85–1.90 Å
O ×1 at 0.8677 0.0000 0.3898; neighbours 3 Co at 1.85 Å
F ×1 at 0.6152 0.5000 0.2338; neighbours 3 Co at 1.91–2.40 Å
F ×1 at 0.8503 0.0000 0.7239; neighbours 2 Mg at 1.90 Å, 2 Co at 2.29 Å
Volume 179.9 Å³ per formula unit, formation energy −1.349 eV/atom

Rb3IrBr6O
Space group Pnma (No. 62), 44 atoms in the conventional cell
Cell: a = 12.375 Å, b = 7.210 Å, c = 15.007 Å
Rb ×4 at 0.1204 0.7500 0.4708; neighbours 10 Br at 3.33–3.70 Å
Rb ×4 at 0.0592 0.2500 0.8590; neighbours 8 Br at 3.42–3.58 Å
Rb ×4 at 0.3261 0.7500 0.7371; neighbours 2 O at 2.99–3.29 Å, 9 Br at 3.35–4.10 Å
Ir ×4 at 0.2767 0.7500 0.1055; neighbours 6 Br at 2.48–2.50 Å
Br ×4 at 0.3660 0.7500 0.9578; neighbours 1 Ir at 2.48 Å, 4 Rb at 3.33–3.61 Å
Br ×4 at 0.1850 0.7500 0.2540; neighbours 1 Ir at 2.50 Å, 5 Rb at 3.35–3.62 Å
Br ×8 at 0.4076 0.9887 0.1592; neighbours 1 Ir at 2.50 Å, 5 Rb at 3.42–4.10 Å
Br ×8 at 0.1507 0.9923 0.0485; neighbours 1 Ir at 2.49 Å, 4 Rb at 3.40–3.58 Å
O ×4 at 0.0908 0.7500 0.7829; neighbours 2 Rb at 2.99–3.29 Å
Volume 334.8 Å³ per formula unit, formation energy −1.032 eV/atom

BaFe2Nb4O14
Space group C2/c (No. 15), 84 atoms in the conventional cell
Cell: a = 11.246 Å, b = 11.178 Å, c = 10.328 Å, β = 96.26 °
Ba ×4 at 0.7500 0.7500 0.5000; neighbours 10 O at 2.75–3.29 Å
Nb ×8 at 0.9421 0.1860 0.4345; neighbours 4 O at 1.81–1.95 Å
Nb ×8 at 0.2175 0.5485 0.2723; neighbours 4 O at 1.78–1.91 Å
Fe ×4 at 0.0000 0.9428 0.2500; neighbours 6 O at 1.93–2.12 Å
Fe ×4 at 0.0000 0.5000 0.5000; neighbours 6 O at 1.91–2.05 Å
O ×8 at 0.0545 0.0888 0.3740; neighbours 1 Nb at 1.83 Å, 1 Fe at 2.12 Å, 1 Ba at 3.02 Å
O ×8 at 0.0124 0.3314 0.4319; neighbours 1 Nb at 1.81 Å, 1 Fe at 2.02 Å, 1 Ba at 2.84 Å
O ×8 at 0.9320 0.1555 0.6067; neighbours 1 Nb at 1.83 Å, 1 Fe at 1.93 Å
O ×8 at 0.2959 0.6971 0.3150; neighbours 2 Nb at 1.91–1.95 Å, 1 Ba at 3.29 Å
O ×8 at 0.3364 0.4397 0.3289; neighbours 1 Nb at 1.85 Å, 1 Fe at 2.09 Å, 1 Ba at 2.99 Å
O ×8 at 0.0906 0.5458 0.3620; neighbours 1 Nb at 1.78 Å, 1 Fe at 1.91 Å
O ×8 at 0.1620 0.5438 0.0994; neighbours 1 Nb at 1.83 Å, 1 Fe at 2.05 Å, 1 Ba at 2.75 Å
Volume 322.6 Å³ per formula unit, formation energy −2.465 eV/atom

Cs
Space group Fmm2 (No. 42), 116 atoms in the conventional cell
Cell: a = 26.498 Å, b = 26.521 Å, c = 18.741 Å
Cs ×4 at 0.5000 0.5000 0.0003; neighbours 16 Cs at 5.83–5.87 Å
Cs ×8 at 0.3198 0.0000 0.6802; neighbours 13 Cs at 5.26–6.06 Å
Cs ×16 at 0.1880 0.5953 0.4072; neighbours 12 Cs at 4.91–6.06 Å
Cs ×16 at 0.5952 0.6883 0.0922; neighbours 12 Cs at 4.91–6.04 Å
Cs ×16 at 0.8418 0.7033 0.8611; neighbours 12 Cs at 5.06–5.70 Å
Cs ×8 at 0.5000 0.8193 0.3193; neighbours 13 Cs at 5.26–6.05 Å
Cs ×16 at 0.7034 0.8419 0.1382; neighbours 12 Cs at 5.06–5.69 Å
Cs ×8 at 0.5000 0.5926 0.2827; neighbours 12 Cs at 4.91–6.05 Å
Cs ×8 at 0.3614 0.5000 0.4547; neighbours 12 Cs at 5.06–5.69 Å
Cs ×8 at 0.5000 0.6384 0.5452; neighbours 12 Cs at 5.07–5.70 Å
Cs ×8 at 0.4075 0.0000 0.2169; neighbours 12 Cs at 4.90–6.06 Å
Volume 113.5 Å³ per formula unit, formation energy 0.010 eV/atom

Tb2SeOF2
Space group P6_3/m (No. 176), 36 atoms in the conventional cell
Cell: a = 13.335 Å, c = 3.734 Å
Tb ×6 at 0.8811 0.4841 0.7500; neighbours 3 O at 2.26 Å, 1 F at 2.40 Å, 5 Se at 3.00–3.87 Å
Tb ×6 at 0.7661 0.7105 0.7500; neighbours 1 O at 2.26 Å, 6 F at 2.36–2.41 Å, 2 Se at 3.03 Å
Se ×6 at 0.5125 0.7939 0.7500; neighbours 7 Tb at 3.00–3.87 Å
O ×6 at 0.5725 0.5875 0.7500; neighbours 4 Tb at 2.26 Å
F ×6 at 0.7926 0.8990 0.7500; neighbours 3 Tb at 2.36–2.39 Å
F ×6 at 0.9328 0.6847 0.7500; neighbours 4 Tb at 2.36–2.41 Å
Volume 95.8 Å³ per formula unit, formation energy −3.693 eV/atom
Same arrangement of atoms: Sm2SeOF2, Ho2SeOF2, Nd2SeOF2, Gd2SeOF2

K3Na
Space group P6_3/mmc (No. 194), 8 atoms in the conventional cell
Cell: a = 8.872 Å, c = 7.153 Å
K ×6 at 0.1714 0.3427 0.2500; neighbours 8 K at 4.31–4.56 Å, 4 Na at 4.36–4.44 Å
Na ×2 at 0.3333 0.6667 0.7500; neighbours 12 K at 4.36–4.44 Å
Volume 243.8 Å³ per formula unit, formation energy 0.014 eV/atom
Same arrangement of atoms: PrEu3, FeIr3, Cu3As, Mg3Tl